# Relaxed crystal structures (calculated, machine-learned potential, ±1.2 kcal/mol per atom)

### Nb3Ru
Space group Fm-3m (No. 225), 16 atoms in the conventional cell
Cell: a = 6.410 Å
Nb ×8 at 0.2500 0.7500 0.2500; neighbours 10 Nb at 2.78–3.21 Å, 4 Ru at 2.78 Å
Nb ×4 at 0.5000 0.0000 0.5000; neighbours 8 Nb at 2.78 Å, 6 Ru at 3.21 Å
Ru ×4 at 0.0000 0.0000 0.5000; neighbours 14 Nb at 2.78–3.21 Å
Volume 65.9 Å³ per formula unit, formation energy -20 kcal/mol

### NbRuSb
Space group F-43m (No. 216), 12 atoms in the conventional cell
Cell: a = 6.126 Å
Nb ×4 at 0.0000 0.0000 0.0000; neighbours 4 Ru at 2.65 Å, 6 Sb at 3.06 Å
Sb ×4 at 0.0000 0.0000 0.5000; neighbours 4 Ru at 2.65 Å, 6 Nb at 3.06 Å
Ru ×4 at 0.2500 0.7500 0.2500; neighbours 4 Sb at 2.65 Å, 4 Nb at 2.65 Å
Volume 57.5 Å³ per formula unit, formation energy -32 kcal/mol

### NbRu2Si
Space group I4/mmm (No. 139), 8 atoms in the conventional cell
Cell: a = 4.134 Å, c = 6.580 Å
Nb ×2 at 0.5000 0.5000 0.0000; neighbours 8 Ru at 2.64 Å, 6 Si at 2.92–3.29 Å
Si ×2 at 0.5000 0.5000 0.5000; neighbours 8 Ru at 2.64 Å, 6 Nb at 2.92–3.29 Å
Ru ×4 at 0.5000 0.0000 0.2500; neighbours 4 Si at 2.64 Å, 4 Nb at 2.64 Å, 6 Ru at 2.92–3.29 Å
Volume 56.2 Å³ per formula unit, formation energy -44 kcal/mol

### NbRuSi
Space group Ima2 (No. 46), 36 atoms in the conventional cell
Cell: a = 7.173 Å, b = 11.205 Å, c = 6.492 Å
Nb ×4 at 0.7500 0.1963 0.7077; neighbours 5 Si at 2.63–2.87 Å, 6 Ru at 2.76–2.85 Å, 6 Nb at 3.31–3.60 Å
Nb ×4 at 0.2500 0.2823 0.2199; neighbours 6 Si at 2.56–3.36 Å, 6 Ru at 2.89–3.19 Å, 6 Nb at 3.26–3.60 Å
Nb ×4 at 0.2500 0.4980 0.5854; neighbours 5 Si at 2.64–2.70 Å, 6 Ru at 2.82–3.11 Å, 6 Nb at 3.26–3.59 Å
Si ×4 at 0.2500 0.4710 0.9980; neighbours 6 Ru at 2.43–2.45 Å, 4 Nb at 2.56–3.36 Å
Si ×8 at 0.5035 0.1672 0.0041; neighbours 3 Ru at 2.48 Å, 6 Nb at 2.63–2.69 Å
Ru ×4 at 0.5000 0.0000 0.7511; neighbours 4 Si at 2.45–2.49 Å, 4 Ru at 2.80–3.59 Å, 6 Nb at 2.82–3.03 Å
Ru ×8 at 0.5343 0.3757 0.8792; neighbours 4 Si at 2.43–2.49 Å, 6 Nb at 2.76–3.19 Å, 3 Ru at 2.80–3.09 Å
Volume 43.5 Å³ per formula unit, formation energy -47 kcal/mol

### ZrNbRu2Si2
Space group Pm (No. 6), 18 atoms in the conventional cell
Cell: a = 6.559 Å, b = 3.705 Å, c = 11.187 Å, β = 90.49 °
Zr ×1 at 0.2879 0.5000 0.7077; neighbours 5 Si at 2.72–2.74 Å, 6 Ru at 2.87–3.02 Å, 2 Nb at 3.38 Å, 4 Zr at 3.41–3.70 Å
Zr ×1 at 0.2886 0.5000 0.2917; neighbours 5 Si at 2.73 Å, 6 Ru at 2.84–3.02 Å, 4 Nb at 3.37–3.42 Å, 2 Zr at 3.70 Å
Zr ×1 at 0.7903 0.5000 0.7933; neighbours 5 Si at 2.72–2.76 Å, 6 Ru at 2.87–3.01 Å, 2 Nb at 3.37–3.42 Å, 4 Zr at 3.41–3.70 Å
Nb ×1 at 0.4218 0.5000 0.0012; neighbours 5 Si at 2.65–2.70 Å, 6 Ru at 2.88–3.03 Å, 3 Nb at 3.30–3.70 Å, 3 Zr at 3.37–3.39 Å
Nb ×1 at 0.9153 0.5000 0.4967; neighbours 5 Si at 2.66 Å, 6 Ru at 2.89–3.03 Å, 3 Nb at 3.35–3.70 Å, 3 Zr at 3.37–3.42 Å
Nb ×1 at 0.7879 0.5000 0.2059; neighbours 5 Si at 2.67–2.69 Å, 6 Ru at 2.88–3.03 Å, 4 Nb at 3.30–3.70 Å, 2 Zr at 3.41 Å
Si ×1 at 0.9901 0.0000 0.3320; neighbours 3 Ru at 2.47–2.52 Å, 4 Nb at 2.66 Å, 2 Zr at 2.74 Å
Si ×1 at 0.4980 0.0000 0.8384; neighbours 3 Ru at 2.50–2.55 Å, 2 Nb at 2.65 Å, 4 Zr at 2.72 Å
Si ×1 at 0.5033 0.0000 0.1649; neighbours 3 Ru at 2.48–2.52 Å, 4 Nb at 2.66 Å, 2 Zr at 2.73 Å
Si ×1 at 0.9947 0.0000 0.6612; neighbours 3 Ru at 2.48–2.56 Å, 2 Nb at 2.66 Å, 4 Zr at 2.72 Å
Si ×1 at 0.0103 0.5000 0.0044; neighbours 6 Ru at 2.40–2.48 Å, 2 Nb at 2.69 Å, 1 Zr at 2.76 Å
Si ×1 at 0.5084 0.5000 0.5004; neighbours 6 Ru at 2.42–2.50 Å, 1 Nb at 2.67 Å, 2 Zr at 2.73 Å
Ru ×1 at 0.7585 0.0000 0.0031; neighbours 4 Si at 2.48–2.50 Å, 2 Ru at 2.75–2.78 Å, 4 Nb at 2.88–2.93 Å, 2 Zr at 3.00 Å
Ru ×1 at 0.2530 0.0000 0.4977; neighbours 4 Si at 2.50–2.52 Å, 2 Ru at 2.78 Å, 2 Nb at 2.89 Å, 4 Zr at 2.97–3.00 Å
Ru ×1 at 0.6225 0.0000 0.3765; neighbours 4 Si at 2.44–2.49 Å, 2 Ru at 2.76–2.79 Å, 4 Nb at 2.88–2.98 Å, 2 Zr at 3.02 Å
Ru ×1 at 0.1235 0.0000 0.8778; neighbours 4 Si at 2.45–2.56 Å, 2 Ru at 2.76–2.78 Å, 4 Zr at 2.87–3.01 Å, 2 Nb at 3.02 Å
Ru ×1 at 0.1251 0.0000 0.1242; neighbours 4 Si at 2.40–2.52 Å, 2 Ru at 2.75 Å, 2 Zr at 2.84 Å, 4 Nb at 3.03 Å
Ru ×1 at 0.6211 0.0000 0.6230; neighbours 4 Si at 2.42–2.55 Å, 2 Ru at 2.76–2.78 Å, 4 Zr at 2.87–3.02 Å, 2 Nb at 3.03 Å
Volume 90.6 Å³ per formula unit, formation energy -113 kcal/mol

### NbRu2Sn
Space group Cm (No. 8), 8 atoms in the conventional cell
Cell: a = 9.556 Å, b = 3.161 Å, c = 4.449 Å, β = 106.71 °
Nb ×2 at 0.5070 0.5000 0.0573; neighbours 7 Ru at 2.66–2.77 Å, 4 Sn at 2.99–3.15 Å, 2 Nb at 3.16 Å
Sn ×2 at 0.7468 0.5000 0.6980; neighbours 7 Ru at 2.71–2.75 Å, 4 Nb at 2.99–3.15 Å, 2 Sn at 3.16 Å
Ru ×2 at 0.5049 0.0000 0.5557; neighbours 3 Sn at 2.72 Å, 4 Nb at 2.73 Å, 6 Ru at 3.02–3.16 Å
Ru ×2 at 0.7412 0.0000 0.1890; neighbours 3 Nb at 2.66–2.77 Å, 4 Sn at 2.71–2.75 Å, 6 Ru at 3.02–3.16 Å
Volume 64.4 Å³ per formula unit, formation energy -18 kcal/mol

* * *

# Relaxed crystal structures (±0.05 eV/atom)

NbRuSn
Space group F-43m (No. 216), 12 atoms in the conventional cell
Cell: a = 6.214 Å
Nb ×4 at 0.7500 0.2500 0.7500; neighbours 4 Sn at 2.69 Å, 6 Ru at 3.11 Å
Sn ×4 at 0.5000 0.5000 0.5000; neighbours 4 Nb at 2.69 Å, 4 Ru at 2.69 Å
Ru ×4 at 0.7500 0.2500 0.2500; neighbours 4 Sn at 2.69 Å, 6 Nb at 3.11 Å
Volume 60.0 Å³ per formula unit, formation energy 0.607 eV/atom
Same arrangement of atoms: KNaSb, LiCdAs, NaYSi, NbFeSb

---

Ta2NbRu
Space group Fm-3m (No. 225), 16 atoms in the conventional cell
Cell: a = 6.408 Å
Ta ×8 at 0.7500 0.7500 0.7500; neighbours 4 Nb at 2.77 Å, 4 Ru at 2.77 Å, 6 Ta at 3.20 Å
Nb ×4 at 0.0000 0.0000 0.0000; neighbours 8 Ta at 2.77 Å, 6 Ru at 3.20 Å
Ru ×4 at 0.0000 0.0000 0.5000; neighbours 8 Ta at 2.77 Å, 6 Nb at 3.20 Å
Volume 65.8 Å³ per formula unit, formation energy -0.280 eV/atom
Same arrangement of atoms: Ti2CoRh, TiW2Re, LiAg2Cd, Fe2CoSi